## Relaxed crystal structures (calculated, ±3 kJ/mol per atom)

AgAlO3
Space group Pm-3m (No. 221), 5 atoms in the conventional cell
Cell: a = 3.711 Å
Al ×1 at 0.0000 0.0000 0.0000; neighbours 6 O at 1.86 Å
Ag ×1 at 0.5000 0.5000 0.5000; neighbours 12 O at 2.62 Å
O ×3 at 0.0000 0.0000 0.5000; neighbours 2 Al at 1.86 Å, 4 Ag at 2.62 Å
Volume 51.1 Å³ per formula unit, formation energy -641 kJ/mol
Same arrangement of atoms: EuNbO3, CsSnBr3, KReO3, AlZrO3

AgAlO3
Space group Pmn2_1 (No. 31), 10 atoms in the conventional cell
Cell: a = 3.763 Å, b = 3.032 Å, c = 10.192 Å
Al ×2 at 0.0000 0.4406 0.5364; neighbours 5 O at 1.80–1.93 Å
Ag ×2 at 0.0000 0.7774 0.2488; neighbours 4 O at 1.94–2.01 Å
O ×2 at 0.5000 0.4875 0.5754; neighbours 2 Al at 1.93 Å, 1 Ag at 1.94 Å
O ×2 at 0.0000 0.9415 0.4403; neighbours 2 Al at 1.80 Å, 1 Ag at 2.01 Å
O ×2 at 0.0000 0.1506 0.6995; neighbours 1 Al at 1.88 Å, 2 Ag at 1.96 Å
Volume 58.1 Å³ per formula unit, formation energy -729 kJ/mol

Rb11Ag3Al14Si10O48
Space group P1 (No. 1), 86 atoms in the conventional cell
Cell: a = 11.915 Å, b = 11.928 Å, c = 12.845 Å, α = 89.67 °, β = 87.63 °, γ = 88.99 °
Rb: neighbours 5 to 9 O at 2.60–3.75 Å
Al: neighbours 4 O at 1.70–1.82 Å
Si: neighbours 4 O at 1.58–1.65 Å
Ag: neighbours 0 to 4 O at 2.23–2.61 Å, 1 to 2 Ag at 2.66–2.69 Å
O: neighbours 0 to 2 Si at 1.58–1.65 Å, 0 to 4 Rb at 2.60–3.75 Å, 0 to 2 Al at 1.70–1.82 Å, 0 to 2 Ag at 2.23–2.61 Å
Volume 1823.7 Å³ per formula unit, formation energy -23413 kJ/mol

Rb11Ag3Al14Si10O48
Space group P1 (No. 1), 86 atoms in the conventional cell
Cell: a = 11.841 Å, b = 12.007 Å, c = 12.622 Å, α = 90.82 °, β = 90.02 °, γ = 91.43 °
Rb: neighbours 4 to 7 O at 2.67–3.68 Å
Al: neighbours 4 O at 1.68–1.82 Å
Si: neighbours 4 O at 1.58–1.65 Å
Ag: neighbours 1 to 2 Ag at 2.62–2.69 Å, 0 to 3 O at 2.37–2.56 Å
O: neighbours 0 to 2 Si at 1.58–1.65 Å, 0 to 3 Rb at 2.67–3.68 Å, 0 to 2 Al at 1.68–1.82 Å, 0 to 1 Ag at 2.37–2.56 Å
Volume 1793.8 Å³ per formula unit, formation energy -23391 kJ/mol

Ag16Al12Si12S5O48
Space group P1 (No. 1), 93 atoms in the conventional cell
Cell: a = 8.762 Å, b = 8.884 Å, c = 17.450 Å, α = 90.08 °, β = 91.09 °, γ = 90.01 °
Al: neighbours 4 O at 1.72–1.77 Å
Si: neighbours 4 O at 1.60–1.64 Å
Ag: neighbours 2 to 3 O at 2.24–2.74 Å, 1 to 2 S at 2.35–2.48 Å
S: neighbours 0 to 1 S at 2.03 Å, 3 to 4 Ag at 2.35–2.48 Å
O: neighbours 1 Si at 1.60–1.64 Å, 1 Al at 1.72–1.77 Å, 0 to 1 Ag at 2.24–2.74 Å
Volume 1358.1 Å³ per formula unit, formation energy -21292 kJ/mol

AgAlSi3O8
Space group P-1 (No. 2), 26 atoms in the conventional cell
Cell: a = 7.150 Å, b = 7.479 Å, c = 7.728 Å, α = 114.40 °, β = 108.27 °, γ = 99.75 °
Al ×2 at 0.7953 0.1592 0.8240; neighbours 4 O at 1.73–1.75 Å
Si ×2 at 0.6900 0.4133 0.1958; neighbours 4 O at 1.60–1.63 Å
Si ×2 at 0.7603 0.8128 0.1814; neighbours 4 O at 1.60–1.62 Å
Si ×2 at 0.6367 0.1941 0.4349; neighbours 4 O at 1.59–1.64 Å
Ag ×2 at 0.8452 0.7166 0.7328; neighbours 5 O at 2.37–2.76 Å
O ×2 at 0.0376 0.1286 0.8580; neighbours 1 Si at 1.60 Å, 1 Al at 1.74 Å, 2 Ag at 2.65–2.76 Å
O ×2 at 0.5574 0.6881 0.9569; neighbours 2 Si at 1.61 Å
O ×2 at 0.8190 0.2972 0.0800; neighbours 1 Si at 1.60 Å, 1 Al at 1.75 Å, 1 Ag at 2.43 Å
O ×2 at 0.7212 0.3920 0.4038; neighbours 2 Si at 1.63 Å, 1 Ag at 2.43 Å
O ×2 at 0.7385 0.0213 0.3387; neighbours 2 Si at 1.60–1.62 Å
O ×2 at 0.6148 0.9047 0.6929; neighbours 1 Si at 1.61 Å, 1 Al at 1.75 Å, 1 Ag at 2.37 Å
O ×2 at 0.7735 0.6620 0.2837; neighbours 2 Si at 1.61 Å
O ×2 at 0.7187 0.2830 0.6818; neighbours 1 Si at 1.59 Å, 1 Al at 1.73 Å
Volume 167.7 Å³ per formula unit, formation energy -3639 kJ/mol

AgAlSi3O8
Space group P-1 (No. 2), 26 atoms in the conventional cell
Cell: a = 6.957 Å, b = 7.395 Å, c = 7.443 Å, α = 66.86 °, β = 74.03 °, γ = 71.31 °
Al ×2 at 0.1621 0.8939 0.4088; neighbours 3 O at 1.79–1.82 Å
Si ×2 at 0.7321 0.4504 0.2274; neighbours 4 O at 1.57–1.70 Å
Si ×2 at 0.9245 0.4487 0.6683; neighbours 3 O at 1.61–1.66 Å, 1 Si at 2.35 Å
Si ×2 at 0.5916 0.7535 0.8473; neighbours 4 O at 1.59–1.69 Å
Ag ×2 at 0.1700 0.0865 0.9591; neighbours 6 O at 2.33–2.71 Å
O ×2 at 0.0885 0.7832 0.2666; neighbours 1 Si at 1.61 Å, 1 Al at 1.82 Å, 2 Ag at 2.50–2.58 Å
O ×2 at 0.0715 0.4588 0.8051; neighbours 2 Si at 1.63–1.66 Å, 1 Ag at 2.47 Å
O ×2 at 0.7955 0.2806 0.1072; neighbours 1 O at 1.47 Å, 1 Si at 1.70 Å, 1 Ag at 2.71 Å
O ×2 at 0.5808 0.6384 0.0856; neighbours 2 Si at 1.63 Å
O ×2 at 0.7081 0.6059 0.7186; neighbours 2 Si at 1.61–1.63 Å
O ×2 at 0.3234 0.0494 0.2235; neighbours 1 Si at 1.59 Å, 1 Al at 1.79 Å, 1 Ag at 2.37 Å
O ×2 at 0.6722 0.3305 0.4540; neighbours 1 Si at 1.57 Å, 1 Al at 1.79 Å
O ×2 at 0.3490 0.8513 0.7992; neighbours 1 O at 1.47 Å, 1 Si at 1.69 Å, 1 Ag at 2.33 Å
Volume 164.3 Å³ per formula unit, formation energy -2827 kJ/mol

AgAlP2Se6
Space group C2 (No. 5), 20 atoms in the conventional cell
Cell: a = 6.317 Å, b = 10.946 Å, c = 6.968 Å, β = 106.89 °
Al ×2 at 0.5000 0.8328 0.5000; neighbours 6 Se at 2.56 Å
Ag ×2 at 0.0000 0.6669 0.5000; neighbours 6 Se at 2.84–2.86 Å
P ×4 at 0.5532 0.5003 0.6655; neighbours 3 Se at 2.20 Å, 1 P at 2.21 Å
Se ×4 at 0.2759 0.8425 0.7524; neighbours 1 P at 2.20 Å, 1 Al at 2.56 Å, 1 Ag at 2.84 Å
Se ×4 at 0.7193 0.6762 0.7565; neighbours 1 P at 2.20 Å, 1 Al at 2.57 Å, 1 Ag at 2.86 Å
Se ×4 at 0.7477 0.9812 0.7537; neighbours 1 P at 2.20 Å, 1 Al at 2.57 Å, 1 Ag at 2.85 Å
Volume 230.5 Å³ per formula unit, formation energy -389 kJ/mol

* * *

## Relaxed crystal structure (±0.05 eV per atom)

PrAgAl3
Space group I4mm (No. 107), 10 atoms in the conventional cell
Cell: a = 4.269 Å, c = 11.076 Å
Pr ×2 at 0.5000 0.5000 0.4869; neighbours 12 Al at 3.19–3.60 Å, 5 Ag at 3.36–4.06 Å, 4 Pr at 4.27 Å
Al ×4 at 0.0000 0.5000 0.2490; neighbours 2 Ag at 2.57 Å, 6 Al at 2.68–3.02 Å, 4 Pr at 3.39–3.60 Å
Al ×2 at 0.0000 0.0000 0.3950; neighbours 1 Ag at 2.49 Å, 4 Al at 2.68 Å, 4 Pr at 3.19 Å
Ag ×2 at 0.5000 0.5000 0.1201; neighbours 5 Al at 2.49–2.57 Å, 5 Pr at 3.36–4.06 Å
Volume 100.9 Å³ per formula unit, formation energy -2.24 eV per formula unit
Same arrangement of atoms: PrAuGa3, CeCuAl3, GdCuAl3, SmNiGa3